## Relaxed crystal structure (calculated, ±0.03 eV/atom)

ErBi2IO4
Space group P4/mmm (No. 123), 8 atoms in the conventional cell
Cell: a = 3.875 Å, c = 9.485 Å
Er ×1 at 0.0000 0.0000 0.0000; neighbours 8 O at 2.36 Å
Bi ×2 at 0.5000 0.5000 0.7418; neighbours 4 O at 2.23 Å, 4 I at 3.57 Å
I ×1 at 0.0000 0.0000 0.5000; neighbours 8 Bi at 3.57 Å
O ×4 at 0.0000 0.5000 0.1425; neighbours 2 Bi at 2.23 Å, 2 Er at 2.36 Å
Volume 142.5 Å³ per formula unit, formation energy -2.063 eV/atom
Same arrangement of atoms: NdBi2IO4, EuBi2IO4, YBi2IO4, PrBi2IO4